Crystal structures (calculated, machine-learned potential, ±0.7 kcal/mol per atom)

### Li2CuFeP2O8
Space group P2_1/m (No. 11), 28 atoms in the conventional cell
Cell: a = 4.669 Å, b = 6.022 Å, c = 9.991 Å, β = 91.98 °
Li ×2 at 0.5000 0.0000 0.5000; neighbours 6 O at 2.10–2.24 Å
Li ×2 at 0.0000 0.0000 0.0000; neighbours 6 O at 2.10–2.14 Å
Fe ×2 at 0.0311 0.7500 0.2808; neighbours 6 O at 2.04–2.21 Å
Cu ×2 at 0.5527 0.2500 0.2140; neighbours 6 O at 1.94–2.35 Å
P ×2 at 0.0875 0.2500 0.4005; neighbours 4 O at 1.53 Å
P ×2 at 0.5779 0.7500 0.0902; neighbours 4 O at 1.52–1.55 Å
O ×2 at 0.7935 0.7500 0.4542; neighbours 1 P at 1.54 Å, 1 Fe at 2.09 Å, 2 Li at 2.10 Å
O ×2 at 0.7588 0.2500 0.3910; neighbours 1 P at 1.53 Å, 1 Cu at 1.98 Å, 2 Li at 2.24 Å
O ×4 at 0.2179 0.0445 0.3332; neighbours 1 P at 1.54 Å, 1 Fe at 2.04 Å, 1 Li at 2.11 Å, 1 Cu at 2.35 Å
O ×4 at 0.7201 0.5485 0.1619; neighbours 1 P at 1.55 Å, 1 Cu at 2.04 Å, 1 Li at 2.13 Å, 1 Fe at 2.21 Å
O ×2 at 0.2532 0.7500 0.0914; neighbours 1 P at 1.52 Å, 2 Li at 2.10 Å, 1 Fe at 2.19 Å
O ×2 at 0.3085 0.2500 0.0535; neighbours 1 P at 1.55 Å, 1 Cu at 1.94 Å, 2 Li at 2.14 Å
Volume 140.4 Å³ per formula unit, formation energy -731 kcal/mol

### Li4Cu2Fe3TiP6O24
Space group P1 (No. 1), 40 atoms in the conventional cell
Cell: a = 8.426 Å, b = 8.429 Å, c = 8.772 Å, α = 61.69 °, β = 61.55 °, γ = 60.04 °
Li ×1 at 0.1655 0.7578 0.6889; neighbours 3 O at 1.90–1.93 Å
Li ×1 at 0.9340 0.2516 0.1538; neighbours 4 O at 2.00–2.06 Å
Li ×1 at 0.2670 0.6620 0.1643; neighbours 4 O at 1.91–2.18 Å
Li ×1 at 0.6711 0.9090 0.1521; neighbours 4 O at 1.97–2.23 Å
Ti ×1 at 0.8522 0.8452 0.4524; neighbours 6 O at 1.85–2.07 Å
Fe ×1 at 0.1487 0.1384 0.5802; neighbours 6 O at 1.92–2.02 Å
Fe ×1 at 0.3452 0.3501 0.9612; neighbours 6 O at 2.00–2.08 Å
Fe ×1 at 0.6537 0.6384 0.0726; neighbours 6 O at 2.00–2.29 Å
Cu ×1 at 0.7507 0.3482 0.8352; neighbours 4 O at 1.99–2.21 Å
Cu ×1 at 0.4924 0.3426 0.5315; neighbours 2 O at 1.99–2.02 Å
P ×1 at 0.4567 0.7414 0.7736; neighbours 4 O at 1.52–1.55 Å
P ×1 at 0.7442 0.0460 0.7550; neighbours 4 O at 1.51–1.55 Å
P ×1 at 0.0526 0.4504 0.7573; neighbours 4 O at 1.51–1.54 Å
P ×1 at 0.5439 0.2250 0.2651; neighbours 4 O at 1.49–1.55 Å
P ×1 at 0.9726 0.5281 0.2634; neighbours 4 O at 1.50–1.56 Å
P ×1 at 0.2456 0.9546 0.2736; neighbours 4 O at 1.51–1.56 Å
O ×1 at 0.2118 0.1583 0.1306; neighbours 1 P at 1.55 Å, 1 Li at 2.00 Å, 1 Fe at 2.01 Å
O ×1 at 0.5447 0.2287 0.0868; neighbours 1 P at 1.55 Å, 1 Fe at 2.02 Å, 1 Cu at 2.21 Å, 1 Li at 2.23 Å
O ×1 at 0.8812 0.1288 0.7356; neighbours 1 P at 1.53 Å, 1 Cu at 1.99 Å, 1 Fe at 2.02 Å
O ×1 at 0.1691 0.5273 0.1127; neighbours 1 P at 1.55 Å, 1 Li at 1.99 Å, 1 Fe at 2.00 Å
O ×1 at 0.8082 0.9999 0.5801; neighbours 1 P at 1.54 Å, 1 Ti at 1.90 Å
O ×1 at 0.5383 0.2014 0.7717; neighbours 1 P at 1.55 Å, 1 Cu at 1.99 Å, 1 Fe at 2.08 Å
O ×1 at 0.1677 0.2648 0.7102; neighbours 1 P at 1.51 Å, 1 Fe at 1.99 Å
O ×1 at 0.1753 0.4979 0.8034; neighbours 1 P at 1.54 Å, 1 Li at 1.90 Å, 1 Fe at 2.00 Å
O ×1 at 0.4058 0.1308 0.4211; neighbours 1 P at 1.49 Å, 1 Fe at 1.93 Å
O ×1 at 0.4866 0.5407 0.7846; neighbours 1 P at 1.54 Å, 1 Fe at 2.05 Å, 1 Cu at 2.11 Å
O ×1 at 0.7526 0.0991 0.2719; neighbours 1 P at 1.55 Å, 1 Ti at 2.01 Å, 1 Li at 2.06 Å
O ×1 at 0.0084 0.3816 0.4394; neighbours 1 P at 1.50 Å, 1 Fe at 1.92 Å
O ×1 at 0.9997 0.6219 0.5916; neighbours 1 P at 1.54 Å, 1 Ti at 1.87 Å
O ×1 at 0.2612 0.8778 0.7477; neighbours 1 P at 1.52 Å, 1 Li at 1.91 Å, 1 Fe at 2.02 Å
O ×1 at 0.4973 0.4241 0.2733; neighbours 1 P at 1.55 Å, 1 Cu at 2.02 Å, 1 Li at 2.18 Å, 1 Fe at 2.29 Å
O ×1 at 0.6241 0.8005 0.6082; neighbours 1 P at 1.55 Å, 1 Ti at 1.85 Å
O ×1 at 0.8468 0.4924 0.2118; neighbours 1 P at 1.52 Å, 1 Li at 2.01 Å, 1 Fe at 2.03 Å
O ×1 at 0.8703 0.7329 0.2855; neighbours 1 P at 1.56 Å, 1 Ti at 2.00 Å, 1 Li at 2.03 Å
O ×1 at 0.4560 0.8260 0.2290; neighbours 1 P at 1.51 Å, 1 Li at 1.97 Å, 1 Fe at 2.10 Å
O ×1 at 0.1734 0.9685 0.4640; neighbours 1 P at 1.52 Å, 1 Li at 1.93 Å, 1 Fe at 2.00 Å
O ×1 at 0.8684 0.4353 0.9200; neighbours 1 P at 1.54 Å, 1 Cu at 2.01 Å, 1 Li at 2.03 Å, 1 Fe at 2.18 Å
O ×1 at 0.1163 0.8705 0.2756; neighbours 1 P at 1.56 Å, 1 Li at 1.97 Å, 1 Ti at 2.07 Å
O ×1 at 0.4631 0.7351 0.9463; neighbours 1 P at 1.52 Å, 1 Li at 1.91 Å, 1 Fe at 2.00 Å
O ×1 at 0.7543 0.8668 0.9187; neighbours 1 P at 1.51 Å, 1 Li at 1.97 Å, 1 Fe at 2.08 Å
Volume 451.1 Å³ per formula unit, formation energy -2157 kcal/mol

### Li4Cu3Fe2Sb3O16
Space group P1 (No. 1), 28 atoms in the conventional cell
Cell: a = 5.847 Å, b = 6.092 Å, c = 9.433 Å, α = 87.16 °, β = 89.52 °, γ = 61.40 °
Li ×1 at 0.3308 0.3395 0.8984; neighbours 4 O at 1.97–2.14 Å
Li ×1 at 0.0040 0.9785 0.0062; neighbours 4 O at 1.75–1.95 Å
Li ×1 at 0.9046 0.2042 0.4565; neighbours 5 O at 1.89–2.46 Å
Li ×1 at 0.6553 0.7006 0.3813; neighbours 4 O at 1.91–1.97 Å
Fe ×1 at 0.3485 0.3140 0.4869; neighbours 6 O at 1.99–2.30 Å
Fe ×1 at 0.6823 0.6210 0.0042; neighbours 6 O at 1.92–2.37 Å
Cu ×1 at 0.6679 0.1580 0.2106; neighbours 6 O at 1.85–2.42 Å
Cu ×1 at 0.1792 0.1494 0.2082; neighbours 6 O at 1.96–2.38 Å
Cu ×1 at 0.8316 0.3373 0.7237; neighbours 6 O at 1.96–2.33 Å
Sb ×1 at 0.1743 0.6435 0.2259; neighbours 6 O at 1.97–2.04 Å
Sb ×1 at 0.8335 0.8317 0.7095; neighbours 6 O at 1.96–2.01 Å
Sb ×1 at 0.3359 0.8320 0.7090; neighbours 6 O at 1.96–2.01 Å
O ×1 at 0.6814 0.1635 0.6048; neighbours 1 Sb at 1.99 Å, 1 Li at 1.99 Å, 1 Fe at 2.02 Å, 1 Cu at 2.04 Å
O ×1 at 0.4906 0.0526 0.3377; neighbours 2 Cu at 1.86–2.02 Å, 1 Li at 1.91 Å, 1 Fe at 2.04 Å
O ×1 at 0.3493 0.3270 0.1154; neighbours 2 Cu at 1.85–1.96 Å, 1 Sb at 2.04 Å, 1 Li at 2.05 Å
O ×1 at 0.9913 0.9860 0.3058; neighbours 2 Cu at 1.88–2.00 Å, 1 Li at 1.89 Å, 1 Sb at 2.02 Å
O ×1 at 0.0183 0.9627 0.8213; neighbours 1 Li at 1.75 Å, 2 Sb at 1.96 Å, 1 Cu at 2.16 Å
O ×1 at 0.1633 0.1605 0.6028; neighbours 1 Li at 1.97 Å, 1 Sb at 1.98 Å, 1 Fe at 2.02 Å, 1 Cu at 2.08 Å
O ×1 at 0.4702 0.5084 0.3621; neighbours 2 Li at 1.95–2.46 Å, 1 Sb at 1.97 Å, 1 Fe at 1.99 Å, 1 Cu at 2.42 Å
O ×1 at 0.0288 0.4874 0.3614; neighbours 2 Li at 1.95–2.31 Å, 1 Sb at 1.97 Å, 1 Fe at 2.01 Å, 1 Cu at 2.38 Å
O ×1 at 0.8414 0.2892 0.0932; neighbours 2 Cu at 1.89–2.03 Å, 1 Li at 1.89 Å, 1 Fe at 1.92 Å
O ×1 at 0.1597 0.6833 0.6017; neighbours 2 Sb at 1.97 Å, 1 Fe at 2.30 Å
O ×1 at 0.9600 0.5234 0.8328; neighbours 1 Cu at 1.96 Å, 1 Sb at 1.97 Å, 1 Li at 1.99 Å, 1 Fe at 2.17 Å
O ×1 at 0.5121 0.5261 0.8330; neighbours 1 Sb at 1.97 Å, 1 Li at 1.97 Å, 1 Cu at 1.98 Å, 1 Fe at 2.15 Å
O ×1 at 0.6450 0.7148 0.5893; neighbours 2 Sb at 1.96 Å, 1 Li at 1.97 Å, 1 Cu at 2.33 Å
O ×1 at 0.8715 0.7679 0.0954; neighbours 1 Li at 1.95 Å, 1 Fe at 1.95 Å, 1 Sb at 1.97 Å, 1 Cu at 2.40 Å
O ×1 at 0.5186 0.9614 0.8333; neighbours 2 Sb at 2.01 Å, 1 Li at 2.14 Å, 1 Fe at 2.37 Å
O ×1 at 0.3458 0.7857 0.0973; neighbours 1 Li at 1.95 Å, 1 Fe at 1.95 Å, 1 Sb at 1.98 Å, 1 Cu at 2.26 Å
Volume 294.6 Å³ per formula unit, formation energy -1021 kcal/mol

### Li4Cu3Fe2Sn3O16
Space group Cm (No. 8), 56 atoms in the conventional cell
Cell: a = 10.216 Å, b = 6.032 Å, c = 9.435 Å, β = 90.34 °
Li ×2 at 0.6795 0.0000 0.8857; neighbours 4 O at 1.94–2.02 Å
Li ×2 at 0.9694 0.0000 0.9862; neighbours 4 O at 1.76–2.20 Å
Li ×2 at 0.9782 0.0000 0.5008; neighbours 4 O at 1.75–2.00 Å
Li ×2 at 0.3398 0.0000 0.4015; neighbours 4 O at 1.92–2.01 Å
Fe ×2 at 0.6669 0.0000 0.4961; neighbours 6 O at 1.78–2.10 Å
Fe ×2 at 0.3382 0.0000 0.9895; neighbours 6 O at 2.01–2.08 Å
Cu ×2 at 0.8326 0.0000 0.2183; neighbours 6 O at 1.93–2.05 Å
Cu ×4 at 0.4172 0.7624 0.7148; neighbours 6 O at 1.93–2.20 Å
Sn ×4 at 0.5875 0.7522 0.2130; neighbours 6 O at 2.02–2.08 Å
Sn ×2 at 0.1692 0.0000 0.7115; neighbours 6 O at 2.02–2.09 Å
O ×4 at 0.5781 0.7472 0.5919; neighbours 1 Fe at 1.99 Å, 1 Li at 2.00 Å, 1 Cu at 2.02 Å, 1 Sn at 2.09 Å
O ×2 at 0.5233 0.0000 0.3494; neighbours 1 Li at 1.94 Å, 1 Fe at 2.01 Å, 2 Sn at 2.08 Å
O ×2 at 0.6732 0.0000 0.0997; neighbours 1 Cu at 1.97 Å, 1 Li at 2.02 Å, 2 Sn at 2.04 Å
O ×2 at 0.9993 0.0000 0.3167; neighbours 1 Li at 1.75 Å, 1 Cu at 1.93 Å, 2 Sn at 2.02 Å
O ×2 at 0.9903 0.0000 0.8010; neighbours 1 Li at 1.76 Å, 2 Cu at 1.93 Å, 1 Sn at 2.02 Å
O ×4 at 0.7466 0.7813 0.3461; neighbours 1 Cu at 1.99 Å, 1 Li at 2.01 Å, 1 Sn at 2.06 Å, 1 Fe at 2.10 Å
O ×2 at 0.1618 0.0000 0.0916; neighbours 1 Fe at 2.05 Å, 2 Sn at 2.05 Å, 1 Li at 2.20 Å
O ×2 at 0.8141 0.0000 0.5976; neighbours 1 Fe at 1.78 Å, 1 Li at 1.91 Å, 2 Cu at 2.20 Å
O ×4 at 0.2650 0.7785 0.8424; neighbours 1 Li at 1.94 Å, 1 Cu at 1.97 Å, 1 Sn at 2.06 Å, 1 Fe at 2.06 Å
O ×2 at 0.3408 0.0000 0.6048; neighbours 1 Li at 1.92 Å, 2 Cu at 1.93 Å, 1 Sn at 2.03 Å
O ×4 at 0.4160 0.7480 0.1001; neighbours 1 Li at 1.92 Å, 1 Fe at 2.01 Å, 1 Sn at 2.05 Å, 1 Cu at 2.05 Å
O ×2 at 0.4880 0.0000 0.8415; neighbours 1 Li at 2.00 Å, 2 Cu at 2.00 Å, 1 Fe at 2.08 Å
Volume 290.7 Å³ per formula unit, formation energy -973 kcal/mol

### Li4Cu3Fe2Te3O16
Space group P1 (No. 1), 28 atoms in the conventional cell
Cell: a = 6.035 Å, b = 6.114 Å, c = 9.635 Å, α = 92.66 °, β = 92.57 °, γ = 118.30 °
Li ×1 at 0.6752 0.3373 0.0894; neighbours 4 O at 1.92–2.13 Å
Li ×1 at 0.0247 0.0236 0.9998; neighbours 4 O at 1.85–2.06 Å
Li ×1 at 0.9942 0.0522 0.5234; neighbours 4 O at 1.82–2.13 Å
Li ×1 at 0.3485 0.6823 0.6125; neighbours 4 O at 1.94–2.12 Å
Fe ×1 at 0.6053 0.2790 0.5311; neighbours 5 O at 1.89–2.17 Å
Fe ×1 at 0.3616 0.6439 0.9811; neighbours 5 O at 1.86–2.15 Å
Cu ×1 at 0.8405 0.1627 0.7888; neighbours 6 O at 1.97–2.38 Å
Cu ×1 at 0.3473 0.1658 0.7899; neighbours 6 O at 1.98–2.41 Å
Cu ×1 at 0.1644 0.3391 0.2980; neighbours 6 O at 1.92–2.41 Å
Te ×1 at 0.8449 0.6528 0.7815; neighbours 6 O at 1.90–1.95 Å
Te ×1 at 0.6441 0.8375 0.2748; neighbours 6 O at 1.89–1.98 Å
Te ×1 at 0.1388 0.8185 0.2848; neighbours 5 O at 1.91–2.38 Å
O ×1 at 0.7702 0.1277 0.3990; neighbours 1 Te at 1.90 Å, 1 Li at 1.99 Å, 1 Fe at 2.08 Å, 1 Cu at 2.38 Å
O ×1 at 0.5185 0.0385 0.6638; neighbours 1 Fe at 1.89 Å, 1 Li at 1.94 Å, 2 Cu at 1.98–2.03 Å
O ×1 at 0.6969 0.3537 0.8834; neighbours 1 Te at 1.95 Å, 2 Cu at 1.97–2.00 Å, 1 Li at 2.00 Å
O ×1 at 0.9956 0.9725 0.7026; neighbours 1 Li at 1.82 Å, 1 Te at 1.93 Å, 2 Cu at 1.98 Å
O ×1 at 0.9654 0.9976 0.1867; neighbours 1 Li at 1.85 Å, 2 Te at 1.97–2.07 Å, 1 Cu at 2.06 Å
O ×1 at 0.2986 0.1956 0.4285; neighbours 1 Fe at 1.89 Å, 1 Li at 1.92 Å, 1 Cu at 1.92 Å, 1 Te at 2.38 Å
O ×1 at 0.9672 0.5042 0.6462; neighbours 1 Te at 1.92 Å, 1 Li at 2.08 Å, 1 Fe at 2.17 Å, 1 Cu at 2.38 Å
O ×1 at 0.5507 0.5201 0.6565; neighbours 1 Te at 1.90 Å, 1 Li at 1.95 Å, 1 Fe at 2.02 Å, 1 Cu at 2.39 Å
O ×1 at 0.1800 0.3179 0.9044; neighbours 1 Fe at 1.86 Å, 1 Li at 1.90 Å, 2 Cu at 2.00–2.05 Å
O ×1 at 0.8374 0.7175 0.3900; neighbours 2 Te at 1.97 Å, 1 Li at 2.13 Å
O ×1 at 0.5111 0.5438 0.1535; neighbours 1 Te at 1.89 Å, 1 Li at 2.03 Å, 1 Fe at 2.11 Å, 1 Cu at 2.41 Å
O ×1 at 0.0082 0.5035 0.1816; neighbours 1 Te at 1.91 Å, 1 Li at 1.92 Å, 1 Cu at 2.02 Å
O ×1 at 0.3710 0.6702 0.3940; neighbours 2 Te at 1.94–2.25 Å, 1 Cu at 1.96 Å, 1 Li at 2.12 Å
O ×1 at 0.6925 0.7975 0.9028; neighbours 1 Te at 1.94 Å, 1 Fe at 1.96 Å, 1 Li at 1.97 Å, 1 Cu at 2.33 Å
O ×1 at 0.5033 0.9558 0.1349; neighbours 1 Te at 1.91 Å, 1 Li at 2.13 Å, 1 Fe at 2.15 Å
O ×1 at 0.1444 0.7893 0.9091; neighbours 1 Te at 1.94 Å, 1 Fe at 2.02 Å, 1 Li at 2.06 Å, 1 Cu at 2.41 Å
Volume 311.8 Å³ per formula unit, formation energy -892 kcal/mol

### Li4Cu3Fe2Ti3O16
Space group P1 (No. 1), 28 atoms in the conventional cell
Cell: a = 5.767 Å, b = 5.820 Å, c = 9.382 Å, α = 88.68 °, β = 89.27 °, γ = 60.43 °
Li ×1 at 0.6675 0.6740 0.1003; neighbours 4 O at 1.90–1.99 Å
Li ×1 at 0.9897 0.9982 0.0060; neighbours 4 O at 1.73–1.99 Å
Li ×1 at 0.9911 0.9846 0.5098; neighbours 4 O at 1.81–2.00 Å
Li ×1 at 0.3448 0.3332 0.5994; neighbours 4 O at 1.91–1.94 Å
Ti ×1 at 0.8411 0.3507 0.7762; neighbours 6 O at 1.79–2.19 Å, 1 Ti at 2.86 Å
Ti ×1 at 0.3552 0.8457 0.7836; neighbours 6 O at 1.82–2.17 Å, 1 Ti at 2.86 Å
Ti ×1 at 0.1619 0.1713 0.2879; neighbours 6 O at 1.91–2.02 Å
Fe ×1 at 0.6679 0.6642 0.5005; neighbours 6 O at 1.90–2.15 Å
Fe ×1 at 0.3379 0.3439 0.0161; neighbours 6 O at 1.77–2.03 Å
Cu ×1 at 0.8437 0.8210 0.7968; neighbours 6 O at 1.88–2.26 Å
Cu ×1 at 0.6593 0.1654 0.2845; neighbours 6 O at 1.92–2.01 Å
Cu ×1 at 0.1652 0.6607 0.2850; neighbours 6 O at 1.92–2.03 Å
O ×1 at 0.8355 0.3259 0.3980; neighbours 1 Ti at 1.93 Å, 1 Fe at 1.98 Å, 1 Li at 2.00 Å, 1 Cu at 2.01 Å
O ×1 at 0.5127 0.5244 0.6685; neighbours 1 Li at 1.93 Å, 2 Ti at 1.93–1.97 Å, 1 Fe at 2.14 Å
O ×1 at 0.6707 0.6589 0.8978; neighbours 1 Li at 1.90 Å, 1 Cu at 1.91 Å, 2 Ti at 1.92–1.95 Å
O ×1 at 0.9998 0.9989 0.7022; neighbours 1 Li at 1.81 Å, 1 Cu at 1.88 Å, 2 Ti at 1.93–1.95 Å
O ×1 at 0.9987 0.0000 0.1898; neighbours 1 Li at 1.73 Å, 2 Cu at 1.92 Å, 1 Ti at 1.93 Å
O ×1 at 0.3272 0.8386 0.3987; neighbours 1 Fe at 1.96 Å, 1 Ti at 1.96 Å, 1 Li at 1.98 Å, 1 Cu at 2.03 Å
O ×1 at 0.9754 0.4860 0.6483; neighbours 1 Ti at 1.79 Å, 1 Li at 1.91 Å, 1 Fe at 2.08 Å, 1 Cu at 2.23 Å
O ×1 at 0.5182 0.9647 0.6595; neighbours 1 Ti at 1.82 Å, 1 Li at 1.94 Å, 1 Cu at 2.08 Å, 1 Fe at 2.15 Å
O ×1 at 0.1702 0.1694 0.9030; neighbours 1 Li at 1.99 Å, 2 Ti at 2.01–2.04 Å, 1 Fe at 2.03 Å
O ×1 at 0.8325 0.8317 0.3983; neighbours 1 Li at 1.90 Å, 1 Fe at 1.90 Å, 2 Cu at 1.98 Å
O ×1 at 0.4700 0.0479 0.1503; neighbours 1 Fe at 1.94 Å, 1 Li at 1.96 Å, 1 Cu at 2.01 Å, 1 Ti at 2.02 Å
O ×1 at 0.0406 0.4747 0.1513; neighbours 1 Li at 1.93 Å, 1 Fe at 1.96 Å, 1 Ti at 1.99 Å, 1 Cu at 2.03 Å
O ×1 at 0.3290 0.3272 0.3938; neighbours 1 Ti at 1.91 Å, 1 Li at 1.93 Å, 2 Cu at 1.95 Å
O ×1 at 0.6395 0.2006 0.9187; neighbours 1 Fe at 1.77 Å, 1 Li at 1.95 Å, 1 Ti at 2.19 Å, 1 Cu at 2.26 Å
O ×1 at 0.4745 0.4799 0.1530; neighbours 1 Fe at 1.89 Å, 1 Li at 1.99 Å, 2 Cu at 1.99 Å
O ×1 at 0.1806 0.6580 0.9149; neighbours 1 Fe at 1.84 Å, 1 Li at 1.94 Å, 1 Cu at 2.02 Å, 1 Ti at 2.17 Å
Volume 273.8 Å³ per formula unit, formation energy -1262 kcal/mol